Lowest-energy products of mixtures of solids, 0 K (calculated)

SnF4 + NbF5: no products of lower energy found

BeCl2 + PdCl2: no products of lower energy found

3 ZnCl2 + 2 Pm -> 3 Zn + 2 PmCl3
Formation energies (kcal/mol): ZnCl2 -100.4; Pm 0.0; Zn 0.0; PmCl3 -231.9.
ΔE = 3×(0.0) + 2×(-231.9) − 3×(-100.4) − 2×(0.0) ≈ -163 ± 5 kcal/mol

NaI + Er: no products of lower energy found

EuF3 + Pd: no products of lower energy found

ZnBr2 + Sn: no products of lower energy found

As2O5 + 3 K2O -> 2 K3AsO4
Formation energies (kcal/mol): As2O5 -218.1; K2O -83.7; K3AsO4 -363.5.
ΔE = 2×(-363.5) − 1×(-218.1) − 3×(-83.7) ≈ -258 ± 6 kcal/mol

Ga2Te3 + Bi2Te3: no products of lower energy found

---

BiI3 + BeI2: no products of lower energy found
La2O3 + Ni: no products of lower energy found
RuSe2 + Er2Se3: no products of lower energy found
CoBr2 + PbBr2: no products of lower energy found